Relaxed crystal structure (calculated, ±0.03 eV per atom)

Li3CoMn2O6
Space group P-1 (No. 2), 12 atoms in the conventional cell
Cell: a = 2.934 Å, b = 5.005 Å, c = 7.464 Å, α = 72.41 °, β = 82.18 °, γ = 87.61 °
Li ×2 at 0.8176 0.4942 0.3383; neighbours 6 O at 2.06–2.44 Å
Li ×1 at 0.5000 0.5000 0.0000; neighbours 6 O at 2.09–2.10 Å
Mn ×2 at 0.3489 0.0071 0.3280; neighbours 6 O at 1.89–2.25 Å, 1 Mn at 2.81 Å
Co ×1 at 0.0000 0.0000 0.0000; neighbours 6 O at 1.93–1.96 Å
O ×2 at 0.4582 0.7915 0.1517; neighbours 1 Mn at 1.93 Å, 2 Co at 1.94–1.96 Å, 3 Li at 2.07–2.44 Å
O ×2 at 0.7269 0.7641 0.5016; neighbours 3 Mn at 1.93–2.25 Å, 3 Li at 2.06–2.09 Å
O ×2 at 0.0416 0.7631 0.8374; neighbours 2 Mn at 1.89–2.18 Å, 1 Co at 1.93 Å, 3 Li at 2.09–2.10 Å
Volume 103.5 Å³ per formula unit, formation energy -24.38 eV per formula unit